# Crystal structure (calculated, machine-learned potential, ±0.03 eV/atom)

### Fe7P4O20
Space group P-1 (No. 2), 31 atoms in the conventional cell
Cell: a = 7.181 Å, b = 7.276 Å, c = 7.477 Å, α = 90.50 °, β = 91.41 °, γ = 117.72 °
Fe ×2 at 0.7562 0.7458 0.7441; neighbours 6 O at 1.95–2.07 Å, 1 Fe at 2.65 Å
Fe ×1 at 0.0000 0.5000 0.5000; neighbours 6 O at 1.98–2.03 Å
Fe ×2 at 0.7200 0.2312 0.2247; neighbours 6 O at 1.87–2.19 Å
Fe ×1 at 0.5000 0.5000 0.0000; neighbours 6 O at 1.92–2.05 Å
Fe ×1 at 0.0000 0.0000 0.5000; neighbours 6 O at 2.04–2.11 Å, 2 Fe at 2.65 Å
P ×2 at 0.0062 0.7485 0.1276; neighbours 4 O at 1.50–1.54 Å
P ×2 at 0.4883 0.7528 0.3765; neighbours 4 O at 1.50–1.54 Å
O ×2 at 0.0057 0.7477 0.6330; neighbours 4 Fe at 1.99–2.16 Å
O ×2 at 0.9307 0.0579 0.7510; neighbours 1 P at 1.54 Å, 2 Fe at 2.02–2.04 Å
O ×2 at 0.6932 0.3101 0.4939; neighbours 1 P at 1.54 Å, 2 Fe at 1.98–2.13 Å
O ×2 at 0.9409 0.5623 0.2507; neighbours 1 P at 1.54 Å, 2 Fe at 2.00–2.19 Å
O ×2 at 0.8106 0.7098 0.0108; neighbours 1 P at 1.54 Å, 2 Fe at 2.03–2.07 Å
O ×2 at 0.6836 0.7778 0.4871; neighbours 1 P at 1.54 Å, 2 Fe at 2.02–2.09 Å
O ×2 at 0.5033 0.2891 0.1506; neighbours 3 Fe at 1.87–1.95 Å
O ×2 at 0.5382 0.9490 0.2801; neighbours 1 P at 1.50 Å, 1 Fe at 1.91 Å
O ×2 at 0.8158 0.2189 0.9906; neighbours 1 P at 1.50 Å, 1 Fe at 1.91 Å
O ×2 at 0.5849 0.4277 0.7600; neighbours 1 P at 1.53 Å, 2 Fe at 2.05 Å
Volume 345.6 Å³ per formula unit, formation energy -2.096 eV/atom